# Crystal structures (calculated, ±0.05 eV per atom)

### Ge3Sb
Space group Fm-3m (No. 225), 16 atoms in the conventional cell
Cell: a = 6.890 Å
Ge ×8; neighbours 4 Sb at 2.98 Å
Ge ×4
Sb ×4; neighbours 8 Ge at 2.98 Å
Volume 81.8 Å³ per formula unit, formation energy 1.71 eV per formula unit

### Sr2MnMoO6
Space group P-1 (No. 2), 10 atoms in the conventional cell
Cell: a = 5.584 Å, b = 5.585 Å, c = 5.648 Å, α = 60.39 °, β = 60.41 °, γ = 89.99 °
Sr ×2; neighbours 12 O at 2.56–3.12 Å
Mn ×1; neighbours 6 O at 2.12 Å
Mo ×1; neighbours 6 O at 1.91 Å
O ×2; neighbours 1 Mo at 1.92 Å, 1 Mn at 2.12 Å, 4 Sr at 2.78–2.81 Å
O ×2; neighbours 1 Mo at 1.91 Å, 1 Mn at 2.12 Å, 4 Sr at 2.57–3.11 Å
O ×2; neighbours 1 Mo at 1.91 Å, 1 Mn at 2.12 Å, 4 Sr at 2.56–3.12 Å
Volume 126.0 Å³ per formula unit, formation energy -26.92 eV per formula unit

### Ba9La5Br33
Space group P-1 (No. 2), 94 atoms in the conventional cell
Cell: a = 11.950 Å, b = 11.978 Å, c = 23.002 Å, α = 100.37 °, β = 99.52 °, γ = 108.19 °
Ba ×2; neighbours 10 Br at 3.31–3.55 Å
Ba ×2; neighbours 10 Br at 3.29–3.81 Å
Ba ×2; neighbours 9 Br at 3.17–3.53 Å
Ba ×2; neighbours 10 Br at 3.27–3.56 Å
Ba ×2; neighbours 10 Br at 3.22–3.79 Å
Ba ×2; neighbours 10 Br at 3.29–3.76 Å
Ba ×2; neighbours 10 Br at 3.27–3.72 Å
Ba ×2; neighbours 8 Br at 3.14–4.28 Å
Ba ×2; neighbours 10 Br at 3.23–4.05 Å
La ×2; neighbours 9 Br at 2.96–3.25 Å
La ×2; neighbours 9 Br at 2.99–3.31 Å
La ×2; neighbours 8 Br at 3.00–3.08 Å
La ×2; neighbours 8 Br at 2.97–3.11 Å
La ×2; neighbours 8 Br at 2.96–3.09 Å
Br ×2; neighbours 1 La at 3.00 Å, 3 Ba at 3.17–3.79 Å
Br ×2; neighbours 2 La at 3.07–3.15 Å, 2 Ba at 3.25–3.34 Å
Br ×2; neighbours 1 La at 2.97 Å, 3 Ba at 3.23–3.81 Å
Br ×2; neighbours 1 La at 2.99 Å, 4 Ba at 3.17–4.28 Å
Br ×2; neighbours 2 La at 3.04 Å, 2 Ba at 3.42–3.72 Å
Br ×2; neighbours 1 La at 3.16 Å, 3 Ba at 3.31–3.50 Å
Br ×2; neighbours 2 La at 3.02–3.10 Å, 2 Ba at 3.58–3.76 Å
Br ×2; neighbours 2 La at 3.23–3.25 Å, 1 Ba at 3.53 Å
Br ×2; neighbours 1 La at 3.17 Å, 3 Ba at 3.34–3.39 Å
Br ×2; neighbours 1 La at 2.96 Å, 3 Ba at 3.24–3.63 Å
Br ×2; neighbours 2 La at 3.14–3.20 Å, 2 Ba at 3.23–3.31 Å
Br ×2; neighbours 1 La at 3.17 Å, 3 Ba at 3.25–3.46 Å
Br ×2; neighbours 2 La at 3.01–3.07 Å, 1 Ba at 3.40 Å
Br ×2; neighbours 4 Ba at 3.25–3.35 Å
Br ×2; neighbours 2 La at 3.06–3.08 Å, 2 Ba at 3.55–3.78 Å
Br ×2; neighbours 4 Ba at 3.14–3.32 Å
Br ×2; neighbours 1 La at 3.02 Å, 3 Ba at 3.37–3.44 Å
Br ×2; neighbours 4 Ba at 3.25–3.38 Å
Br ×2; neighbours 2 La at 3.04–3.07 Å, 2 Ba at 3.60–3.62 Å
Br ×2; neighbours 1 La at 3.08 Å, 3 Ba at 3.20–3.39 Å
Br ×2; neighbours 1 La at 3.03 Å, 3 Ba at 3.22–3.30 Å
Br ×2; neighbours 1 La at 3.05 Å, 3 Ba at 3.21–3.38 Å
Br ×2; neighbours 1 La at 3.16 Å, 3 Ba at 3.26–3.44 Å
Br ×2; neighbours 2 La at 2.96–3.05 Å, 1 Ba at 3.46 Å
Br ×2; neighbours 2 La at 3.05 Å, 2 Ba at 3.42–4.05 Å
Br ×2; neighbours 2 La at 3.06–3.31 Å, 2 Ba at 3.27–3.44 Å
Br ×2; neighbours 1 La at 3.06 Å, 3 Ba at 3.33–3.43 Å
Br ×2; neighbours 2 La at 2.97–3.09 Å, 1 Ba at 3.66 Å
Br ×2; neighbours 1 La at 3.06 Å, 3 Ba at 3.31–3.41 Å
Br ×2; neighbours 1 La at 3.03 Å, 3 Ba at 3.36–3.54 Å
Br ×2; neighbours 2 La at 3.08–3.11 Å, 2 Ba at 3.28–3.50 Å
Br ×2; neighbours 4 Ba at 3.27–3.77 Å
Br ×2; neighbours 1 La at 3.08 Å, 3 Ba at 3.18–3.41 Å
Volume 1494.5 Å³ per formula unit, formation energy -115.36 eV per formula unit

### Bi2MoO6
Space group Pc (No. 7), 18 atoms in the conventional cell
Cell: a = 8.491 Å, b = 5.466 Å, c = 5.484 Å, β = 108.42 °
Bi ×2; neighbours 6 O at 2.17–2.59 Å
Bi ×2; neighbours 7 O at 2.16–2.89 Å
Mo ×2; neighbours 6 O at 1.76–2.24 Å
O ×2; neighbours 1 Mo at 1.85 Å, 2 Bi at 2.44–2.54 Å
O ×2; neighbours 1 Mo at 1.86 Å, 2 Bi at 2.38–2.59 Å
O ×2; neighbours 4 Bi at 2.16–2.55 Å
O ×2; neighbours 2 Mo at 1.76–2.24 Å
O ×2; neighbours 4 Bi at 2.17–2.53 Å
O ×2; neighbours 2 Mo at 1.77–2.23 Å, 1 Bi at 2.89 Å
Volume 120.8 Å³ per formula unit, formation energy -14.67 eV per formula unit